Crystal structures (calculated, ±5 kJ/mol per atom)

GdNi2B2C
Space group I4/mmm (No. 139), 12 atoms in the conventional cell
Cell: a = 3.567 Å, c = 10.313 Å
Gd ×2 at 0.5000 0.5000 0.5000; neighbours 4 C at 2.52 Å, 8 B at 2.93 Å, 8 Ni at 3.14 Å, 4 Gd at 3.57 Å
Ni ×4 at 0.5000 0.0000 0.7500; neighbours 4 B at 2.09 Å, 4 Ni at 2.52 Å, 4 Gd at 3.14 Å
B ×4 at 0.5000 0.5000 0.8560; neighbours 1 C at 1.48 Å, 4 Ni at 2.09 Å, 4 Gd at 2.93 Å
C ×2 at 0.5000 0.5000 0.0000; neighbours 2 B at 1.48 Å, 4 Gd at 2.52 Å
Volume 65.6 Å³ per formula unit, formation energy -297 kJ/mol

---

Sc
Space group I4/mcm (No. 140), 8 atoms in the conventional cell
Cell: a = 6.200 Å, c = 5.429 Å
Sc ×8 at 0.1645 0.6645 0.5000; neighbours 11 Sc at 2.88–3.40 Å
Volume 26.1 Å³ per formula unit, formation energy 24 kJ/mol

* * *

Crystal structures (±1.2 kcal/mol per atom)

### MgSi2
Space group C2/m (No. 12), 24 atoms in the conventional cell
Cell: a = 9.557 Å, b = 4.388 Å, c = 10.697 Å, β = 108.48 °
Mg ×4 at 0.0279 0.5000 0.8506; neighbours 10 Si at 2.69–3.11 Å, 3 Mg at 3.27–3.40 Å
Mg ×4 at 0.8689 0.0000 0.6234; neighbours 7 Si at 2.84–2.95 Å, 2 Mg at 3.27 Å
Si ×4 at 0.5667 0.0000 0.6118; neighbours 3 Si at 2.33–2.45 Å, 4 Mg at 2.69–2.92 Å
Si ×4 at 0.8690 0.0000 0.9341; neighbours 4 Si at 2.45–2.53 Å, 5 Mg at 2.96–3.11 Å
Si ×4 at 0.3132 0.5000 0.3461; neighbours 3 Si at 2.36–2.45 Å, 4 Mg at 2.84–2.95 Å
Si ×4 at 0.7501 0.5000 0.8860; neighbours 4 Si at 2.36–2.53 Å, 4 Mg at 2.80–2.99 Å
Volume 53.2 Å³ per formula unit, formation energy 13 kcal/mol

### MoWSe2S2
Space group P3m1 (No. 156), 12 atoms in the conventional cell
Cell: a = 3.210 Å, c = 33.652 Å
Mo ×1 at 0.0000 0.0000 0.0974; neighbours 6 Se at 2.51 Å
Mo ×1 at 0.0000 0.0000 0.4664; neighbours 6 S at 2.41 Å
W ×1 at 0.3333 0.6667 0.2853; neighbours 6 S at 2.42 Å
W ×1 at 0.3333 0.6667 0.6538; neighbours 6 Se at 2.51 Å
Se ×1 at 0.0000 0.0000 0.7042; neighbours 3 W at 2.51 Å
Se ×1 at 0.3333 0.6667 0.0473; neighbours 3 Mo at 2.51 Å
Se ×1 at 0.3333 0.6667 0.1476; neighbours 3 Mo at 2.51 Å
Se ×1 at 0.0000 0.0000 0.6034; neighbours 3 W at 2.51 Å
S ×1 at 0.0000 0.0000 0.3313; neighbours 3 W at 2.42 Å
S ×1 at 0.3333 0.6667 0.4205; neighbours 3 Mo at 2.41 Å
S ×1 at 0.3333 0.6667 0.5123; neighbours 3 Mo at 2.41 Å
S ×1 at 0.0000 0.0000 0.2392; neighbours 3 W at 2.42 Å
Volume 150.2 Å³ per formula unit, formation energy -108 kcal/mol

### Hf2TaN3
Space group P-62m (No. 189), 6 atoms in the conventional cell
Cell: a = 5.324 Å, c = 2.991 Å
Hf ×2 at 0.6667 0.3333 0.0000; neighbours 6 N at 2.23 Å
Ta ×1 at 0.0000 0.0000 0.5000; neighbours 3 N at 2.05 Å
N ×3 at 0.6143 0.6143 0.5000; neighbours 1 Ta at 2.05 Å, 4 Hf at 2.23 Å
Volume 73.4 Å³ per formula unit, formation energy -206 kcal/mol

### HfMo2O8
Space group P-31c (No. 163), 66 atoms in the conventional cell
Cell: a = 10.111 Å, c = 11.630 Å
Hf ×4 at 0.6667 0.3333 0.4777; neighbours 6 O at 2.06 Å
Hf ×2 at 0.0000 0.0000 0.0000; neighbours 6 O at 2.06 Å
Mo ×12 at 0.6717 0.6596 0.8501; neighbours 4 O at 1.70–1.79 Å
O ×12 at 0.4975 0.3320 0.1225; neighbours 1 Mo at 1.78 Å, 1 Hf at 2.06 Å
O ×12 at 0.3379 0.5008 0.0777; neighbours 1 Mo at 1.79 Å, 1 Hf at 2.06 Å
O ×12 at 0.3171 0.3571 0.2945; neighbours 1 Mo at 1.70 Å
O ×12 at 0.8344 0.8315 0.3981; neighbours 1 Mo at 1.79 Å, 1 Hf at 2.06 Å
Volume 171.6 Å³ per formula unit, formation energy -621 kcal/mol

### Nd3Co
Space group Pnma (No. 62), 16 atoms in the conventional cell
Cell: a = 7.032 Å, b = 9.697 Å, c = 6.356 Å
Nd ×4 at 0.5448 0.2500 0.8594; neighbours 3 Co at 2.69–3.89 Å, 12 Nd at 3.58–3.92 Å
Nd ×8 at 0.6726 0.0669 0.3272; neighbours 3 Co at 2.79–3.42 Å, 12 Nd at 3.52–4.99 Å
Co ×4 at 0.8850 0.2500 0.0543; neighbours 9 Nd at 2.69–3.89 Å
Volume 108.4 Å³ per formula unit, formation energy -8 kcal/mol

### La8Sb2Se15
Space group I4_1cd (No. 110), 200 atoms in the conventional cell
Cell: a = 16.527 Å, c = 20.445 Å
La ×16 at 0.8475 0.9816 0.3152; neighbours 8 Se at 2.88–3.97 Å
La ×16 at 0.6570 0.9800 0.4390; neighbours 8 Se at 2.88–3.93 Å
La ×16 at 0.8612 0.7063 0.3198; neighbours 8 Se at 3.05–3.37 Å
La ×16 at 0.1493 0.3562 0.7518; neighbours 8 Se at 3.00–3.15 Å
Sb ×16 at 0.1022 0.2132 0.9035; neighbours 3 Se at 2.59–2.63 Å
Se ×16 at 0.7541 0.8414 0.3769; neighbours 5 La at 3.06–3.10 Å
Se ×16 at 0.6639 0.6721 0.2894; neighbours 1 Sb at 2.63 Å, 4 La at 3.15–3.37 Å
Se ×16 at 0.3300 0.0263 0.8001; neighbours 4 La at 2.95–3.05 Å
Se ×16 at 0.5377 0.8521 0.3764; neighbours 1 Sb at 2.59 Å, 4 La at 3.15–3.97 Å
Se ×8 at 0.0000 0.5000 0.9983; neighbours 4 La at 2.88 Å
Se ×16 at 0.1521 0.4611 0.6254; neighbours 1 Sb at 2.60 Å, 4 La at 3.08–3.93 Å
Se ×16 at 0.8335 0.8413 0.2160; neighbours 5 La at 3.08–3.14 Å
Se ×16 at 0.1683 0.0243 0.9565; neighbours 4 La at 2.99–3.06 Å
Volume 698.1 Å³ per formula unit, formation energy -1095 kcal/mol